## LaN3O13 polymorphs (computed, from a machine-learned potential, ±7 meV/atom)

A) P-1, 223.7 Å³ per formula unit, relative energy 228 meV/atom
   La: 12 O at 2.55–3.24 Å
   N: 3 O at 1.24–1.26 Å
   O: 0 to 1 N at 1.24–1.26 Å, 0 to 1 La at 2.55–3.24 Å, 0 to 2 O at 1.25–1.28 Å
B) Pbca, 252.9 Å³ per formula unit, relative energy 0 meV/atom
   La: 11 O at 2.45–3.11 Å
   N: 3 O at 1.20–1.29 Å
   O: 0 to 1 N at 1.20–1.29 Å, 0 to 2 La at 2.45–3.11 Å, 0 to 1 O at 1.21 Å
C) P-1, 265.1 Å³ per formula unit, relative energy 3 meV/atom
   La: 10 O at 2.46–2.93 Å
   N: 3 O at 1.19–1.32 Å
   O: 0 to 1 N at 1.19–1.32 Å, 0 to 2 La at 2.46–2.93 Å, 0 to 1 O at 1.21 Å

* * *

## Bond lengths by coordination number

| bond | neighbours | average length, median (Å) | average length, middle 80% (Å) | crystals | example |
| --- | --- | --- | --- | --- | --- |
| La(III)–N | 6 | 2.62 | 2.57–2.68 | 5 | LaGdN2 |

* * *

## Solid-state reactions, energies at 0 K

2 LaN + Nd2S3 → La2S3 + 2 NdN
Formation energies (kcal/mol): LaN -65; Nd2S3 -279; La2S3 -287; NdN -73.
ΔE = 1×(-287) + 2×(-73) − 2×(-65) − 1×(-279) = -24 ± 7 kcal/mol

3 CaS + 2 AlBr3 → 3 CaBr2 + Al2S3
Formation energies (kcal/mol): CaS -114; AlBr3 -119; CaBr2 -161; Al2S3 -153.
ΔE = 3×(-161) + 1×(-153) − 3×(-114) − 2×(-119) = -56 ± 7 kcal/mol

ZnF2 + CdCl2 → ZnCl2 + CdF2
Formation energies (kcal/mol): ZnF2 -185; CdCl2 -94; ZnCl2 -100; CdF2 -169.
ΔE = 1×(-100) + 1×(-169) − 1×(-185) − 1×(-94) = 10 ± 1 kcal/mol

3 MgS + Nd2Te3 → 3 MgTe + Nd2S3
Formation energies (kcal/mol): MgS -80.5; Nd2Te3 -198.7; MgTe -49.6; Nd2S3 -279.2.
ΔE = 3×(-49.6) + 1×(-279.2) − 3×(-80.5) − 1×(-198.7) ≈ 12 ± 8 kcal/mol

* * *

## LaMnN3 polymorphs (±0.8 kcal/mol)

1) Cmcm, 64.8 Å³ per formula unit, energy above the lowest 9.8 kcal/mol
   La: 12 N at 2.56–3.42 Å
   Mn: 4 N at 1.77–1.84 Å
   N: 1 N at 1.28 Å, 1 Mn at 1.84 Å, 4 La at 2.56–3.42 Å
   N: 2 Mn at 1.77 Å, 4 La at 2.85 Å
2) P-1, 66.9 Å³ per formula unit, energy above the lowest 0.0 kcal/mol
   La: 10 N at 2.48–3.24 Å
   Mn: 4 N at 1.78–2.00 Å, 1 Mn at 2.42 Å
   N: 1 N at 1.26 Å, 1 Mn at 2.00 Å, 4 La at 2.65–3.24 Å
   N: 2 Mn at 1.92–1.95 Å, 3 La at 2.48–2.56 Å
   N: 1 N at 1.26 Å, 1 Mn at 1.78 Å, 3 La at 2.76–3.15 Å

* * *

## Coordination of La by N alone, 90 crystal sites

neighbours,share
6,23%
9,23%
8,20%
12,13%
7,10%
10,4%
11,3%
other,2%

* * *

## Solid-state reactions, energies at 0 K

4 LaN + 3 HfO2 ⟶ 2 La2O3 + Hf3N4
Formation energies (kcal/mol): LaN -65.1; HfO2 -268.2; La2O3 -428.3; Hf3N4 -284.7.
ΔE = 2×(-428.3) + 1×(-284.7) − 4×(-65.1) − 3×(-268.2) ≈ -76 ± 13 kcal/mol

2 NaCl + ZnI2 ⟶ 2 NaI + ZnCl2
Formation energies (kcal/mol): NaCl -98.7; ZnI2 -51.9; NaI -69.3; ZnCl2 -100.4.
ΔE = 2×(-69.3) + 1×(-100.4) − 2×(-98.7) − 1×(-51.9) ≈ 10 ± 1.2 kcal/mol